Crystal structures of TlSe (computed, ±0.3 kcal/mol)

a) I4/mcm, 54.4 Å³ per formula unit, energy above the lowest 0.0 kcal/mol
   Tl: 8 Se at 3.38 Å
   Tl: 4 Se at 2.67 Å
   Se: 6 Tl at 2.67–3.38 Å

b) Pm-3m, 48.6 Å³ per formula unit, energy above the lowest 11.7 kcal/mol
   Tl: 8 Se at 3.16 Å
   Se: 8 Tl at 3.16 Å